# Crystal structures of Mg14HfMn (computed, machine-learned potential, ±2 kcal/mol)

a) P-6m2, 351.2 Å³ per formula unit, energy above the lowest 3.1 kcal/mol; a = 6.344 Å, c = 10.079 Å
   Hf: 12 Mg at 3.10–3.17 Å
   Mg: 10 to 12 Mg at 3.08–3.26 Å, 0 to 2 Mn at 3.07–3.17 Å, 0 to 2 Hf at 3.10–3.17 Å
   Mn: 12 Mg at 3.07–3.17 Å

b) Amm2, 351.1 Å³ per formula unit, energy above the lowest 0.0 kcal/mol; a = 10.141 Å, b = 6.266 Å, c = 11.052 Å
   Hf: 10 Mg at 3.08–3.20 Å, 2 Mn at 3.13 Å
   Mg: 8 to 12 Mg at 3.06–3.23 Å, 0 to 2 Mn at 3.04–3.26 Å, 0 to 2 Hf at 3.08–3.20 Å
   Mn: 10 Mg at 3.04–3.26 Å, 2 Hf at 3.13 Å


# Crystal structures of Mg14HfMo (±7 meV/atom)

1) P-6m2, 341.6 Å³ per formula unit, energy above the lowest 39 meV/atom; a = 6.300 Å, c = 9.939 Å
   Hf: 12 Mg at 3.10–3.15 Å
   Mg: 10 to 12 Mg at 3.01–3.29 Å, 0 to 2 Mo at 2.96–3.15 Å, 0 to 2 Hf at 3.10–3.15 Å
   Mo: 12 Mg at 2.96–3.15 Å
2) Amm2, 342.7 Å³ per formula unit, energy above the lowest 0 meV/atom; a = 10.141 Å, b = 6.066 Å, c = 11.140 Å
   Hf: 2 Mo at 3.03 Å, 10 Mg at 3.06–3.19 Å
   Mg: 8 to 12 Mg at 2.97–3.29 Å, 0 to 2 Mo at 2.92–3.20 Å, 0 to 2 Hf at 3.06–3.19 Å
   Mo: 10 Mg at 2.92–3.20 Å, 2 Hf at 3.03 Å


# Crystal structures of Mg14HfNb

A) P-6m2, 347.8 Å³ per formula unit, energy above the lowest 30 meV/atom; a = 6.339 Å, c = 9.994 Å
   Hf: 12 Mg at 3.09–3.17 Å
   Mg: 10 to 12 Mg at 3.05–3.29 Å, 0 to 2 Nb at 3.02–3.17 Å, 0 to 2 Hf at 3.09–3.17 Å
   Nb: 12 Mg at 3.02–3.17 Å

B) Amm2, 349.4 Å³ per formula unit, energy above the lowest 0 meV/atom; a = 10.180 Å, b = 6.114 Å, c = 11.225 Å
   Hf: 2 Nb at 3.06 Å, 10 Mg at 3.08–3.20 Å
   Mg: 8 to 12 Mg at 3.02–3.28 Å, 0 to 2 Nb at 3.00–3.22 Å, 0 to 2 Hf at 3.08–3.20 Å
   Nb: 10 Mg at 3.00–3.22 Å, 2 Hf at 3.06 Å


# Crystal structures of Mg14HfNbO16 (±20 kJ/mol)

A) Pmmm, 310.3 Å³ per formula unit, energy above the lowest 0.0 kJ/mol; a = 4.252 Å, b = 8.529 Å, c = 8.556 Å
   Hf: 6 O at 2.05–2.22 Å
   Mg: 6 O at 1.97–2.20 Å
   Nb: 6 O at 2.13–2.31 Å
   O: 4 to 6 Mg at 1.97–2.20 Å, 0 to 2 Nb at 2.13–2.31 Å, 0 to 2 Hf at 2.05–2.22 Å
B) P4/mmm, 311.5 Å³ per formula unit, energy above the lowest 40.6 kJ/mol; a = 8.530 Å, c = 4.281 Å
   Hf: 6 O at 2.14–2.21 Å
   Mg: 6 O at 2.02–2.18 Å
   Nb: 6 O at 2.14–2.24 Å
   O: 4 to 6 Mg at 2.02–2.18 Å, 0 to 2 Nb at 2.14–2.24 Å, 0 to 2 Hf at 2.14–2.21 Å


# Crystal structures of Mg14HfNi (±10 kJ/mol)

1) Pm, 341.9 Å³ per formula unit, relative energy 0.0 kJ/mol
   Hf: 2 Ni at 2.62–3.57 Å, 12 Mg at 2.98–3.60 Å
   Mg: 8 to 12 Mg at 2.86–3.51 Å, 0 to 1 Ni at 2.80–2.97 Å, 0 to 2 Hf at 2.98–3.60 Å
   Ni: 2 Hf at 2.62–3.57 Å, 8 Mg at 2.80–2.97 Å
2) P-6m2, 338.6 Å³ per formula unit, relative energy 23.2 kJ/mol
   Hf: 12 Mg at 3.11–3.14 Å
   Mg: 10 to 12 Mg at 2.98–3.30 Å, 0 to 2 Ni at 2.93–3.14 Å, 0 to 2 Hf at 3.11–3.14 Å
   Ni: 12 Mg at 2.93–3.14 Å


# Crystal structures of Mg14HfSnO16 (±5 kcal/mol)

1) Pm, 353.1 Å³ per formula unit, relative energy 0.0 kcal/mol
   Hf: 5 O at 1.99–2.20 Å
   Mg: 4 to 6 O at 1.94–2.30 Å
   Sn: 4 O at 2.47–2.81 Å
   O: 1 to 6 Mg at 1.94–2.30 Å, 0 to 2 Sn at 2.47–2.81 Å, 0 to 2 Hf at 1.99–2.20 Å
2) P1, 321.0 Å³ per formula unit, relative energy 66.5 kcal/mol
   Hf: 6 O at 2.17–2.22 Å
   Mg: 6 O at 1.98–2.40 Å
   Sn: 6 O at 1.97–2.40 Å
   O: 4 to 6 Mg at 1.98–2.40 Å, 0 to 2 Sn at 1.97–2.40 Å, 0 to 2 Hf at 2.17–2.22 Å